Crystal structures (calculated, ±1.2 kcal/mol per atom)

### ZnCuSi2O6
Space group C2/c (No. 15), 40 atoms in the conventional cell
Cell: a = 9.771 Å, b = 9.233 Å, c = 5.221 Å, β = 111.96 °
Zn ×4 at 0.5000 0.2635 0.7500; neighbours 4 O at 1.91–2.03 Å
Cu ×4 at 0.5000 0.3964 0.2500; neighbours 6 O at 1.91–2.34 Å
Si ×8 at 0.6991 0.0860 0.2428; neighbours 4 O at 1.60–1.63 Å
O ×8 at 0.6472 0.0289 0.4867; neighbours 2 Si at 1.62 Å
O ×8 at 0.6234 0.2389 0.1290; neighbours 1 Si at 1.60 Å, 1 Zn at 1.91 Å, 1 Cu at 2.13 Å
O ×8 at 0.8794 0.9108 0.8661; neighbours 1 Si at 1.63 Å, 2 Cu at 1.91–2.34 Å, 1 Zn at 2.03 Å
Volume 109.2 Å³ per formula unit, formation energy −558 kcal/mol

### LaF3
Space group I4/mmm (No. 139), 8 atoms in the conventional cell
Cell: a = 3.824 Å, c = 6.591 Å
La ×2 at 0.0000 0.0000 0.0000; neighbours 14 F at 2.52–3.30 Å
F ×4 at 0.0000 0.5000 0.2500; neighbours 4 La at 2.52 Å
F ×2 at 0.5000 0.5000 0.0000; neighbours 6 La at 2.70–3.30 Å
Volume 48.2 Å³ per formula unit, formation energy −399 kcal/mol
Same arrangement of atoms: PaO3

### CsRbMg6O7
Space group P4mm (No. 99), 15 atoms in the conventional cell
Cell: a = 4.356 Å, c = 11.870 Å
Cs ×1 at 0.0000 0.0000 0.9214; neighbours 9 O at 2.19–4.04 Å
Rb ×1 at 0.5000 0.5000 0.0473; neighbours 4 O at 2.78 Å
Mg ×1 at 0.5000 0.5000 0.5386; neighbours 5 O at 1.92–2.19 Å
Mg ×1 at 0.0000 0.0000 0.5270; neighbours 6 O at 2.00–2.18 Å
Mg ×2 at 0.5000 0.0000 0.3514; neighbours 3 O at 2.00–2.18 Å
Mg ×2 at 0.5000 0.0000 0.7136; neighbours 6 O at 2.18–2.30 Å
O ×1 at 0.5000 0.5000 0.7005; neighbours 5 Mg at 1.92–2.18 Å, 4 Cs at 4.04 Å
O ×1 at 0.0000 0.0000 0.3465; neighbours 5 Mg at 2.14–2.18 Å
O ×1 at 0.0000 0.0000 0.6952; neighbours 5 Mg at 2.00–2.19 Å, 1 Cs at 2.68 Å
O ×2 at 0.5000 0.0000 0.9020; neighbours 2 Cs at 2.19 Å, 1 Mg at 2.24 Å, 2 Rb at 2.78 Å
O ×2 at 0.5000 0.0000 0.5198; neighbours 6 Mg at 2.00–2.30 Å
Volume 225.2 Å³ per formula unit, formation energy −674 kcal/mol

### SrRh2P2
Space group I4/mmm (No. 139), 10 atoms in the conventional cell
Cell: a = 3.908 Å, c = 11.739 Å
Sr ×2 at 0.5000 0.5000 0.5000; neighbours 8 P at 3.21 Å, 8 Rh at 3.53 Å, 4 Sr at 3.91 Å
P ×4 at 0.0000 0.0000 0.6391; neighbours 4 Rh at 2.35 Å, 4 Sr at 3.21 Å
Rh ×4 at 0.0000 0.5000 0.7500; neighbours 4 P at 2.35 Å, 4 Rh at 2.76 Å, 4 Sr at 3.53 Å
Volume 89.6 Å³ per formula unit, formation energy −109 kcal/mol
Same arrangement of atoms: BaNi2P2

### Nd3Os4Ge13
Space group Pm-3n (No. 223), 40 atoms in the conventional cell
Cell: a = 9.047 Å
Nd ×6 at 0.0000 0.5000 0.7500; neighbours 4 Os at 3.20 Å, 12 Ge at 3.21–3.24 Å, 2 Nd at 4.52 Å
Ge ×2 at 0.5000 0.5000 0.5000
Ge ×24 at 0.7945 0.3553 0.5000; neighbours 2 Os at 2.49 Å, 1 Ge at 2.62 Å, 3 Nd at 3.21–3.24 Å
Os ×8 at 0.7500 0.2500 0.7500; neighbours 6 Ge at 2.49 Å, 3 Nd at 3.20 Å
Volume 370.3 Å³ per formula unit, formation energy −170 kcal/mol
Same arrangement of atoms: Pr3Ru4Ge13, Y3Co4Ge13, Tm3Os4Ge13, Ho3Ir4Ge13

### RbAuCl3
Space group Pm-3m (No. 221), 5 atoms in the conventional cell
Cell: a = 5.034 Å
Rb ×1 at 0.0000 0.0000 0.0000; neighbours 12 Cl at 3.56 Å
Au ×1 at 0.5000 0.5000 0.5000; neighbours 6 Cl at 2.52 Å
Cl ×3 at 0.5000 0.5000 0.0000; neighbours 2 Au at 2.52 Å, 4 Rb at 3.56 Å
Volume 127.6 Å³ per formula unit, formation energy −124 kcal/mol
Same arrangement of atoms: ErGaO3, KPaO3, SrCoO3, SrRuO3

### HgH10N2Cl4O
Space group Pbam (No. 55), 72 atoms in the conventional cell
Cell: a = 8.493 Å, b = 11.663 Å, c = 8.975 Å
Hg ×4 at 0.0000 0.0000 0.2217; neighbours 4 Cl at 2.37–2.77 Å
H ×4 at 0.0523 0.6860 0.0000; neighbours 1 N at 1.02 Å
H ×8 at 0.0309 0.2930 0.4078; neighbours 1 N at 1.02 Å
H ×8 at 0.0848 0.5237 0.3076; neighbours 1 O at 0.97 Å
H ×8 at 0.0752 0.3928 0.0932; neighbours 1 N at 1.03 Å
H ×4 at 0.1354 0.2741 0.0000; neighbours 1 N at 1.02 Å
H ×4 at 0.1629 0.3749 0.5000; neighbours 1 N at 1.03 Å
H ×4 at 0.1763 0.2300 0.5000; neighbours 1 N at 1.03 Å
N ×4 at 0.0608 0.3430 0.0000; neighbours 4 H at 1.02 Å
N ×4 at 0.1010 0.2992 0.5000; neighbours 4 H at 1.02 Å
Cl ×8 at 0.1245 0.8195 0.2493; neighbours 1 Hg at 2.37 Å
Cl ×4 at 0.2002 0.0786 0.0000; neighbours 2 Hg at 2.77 Å
Cl ×4 at 0.2443 0.5568 0.5000
O ×4 at 0.0000 0.5000 0.2417; neighbours 2 H at 0.97 Å
Volume 222.3 Å³ per formula unit, formation energy −313 kcal/mol

### Cs2Ba2C3O9
Space group I2_13 (No. 199), 64 atoms in the conventional cell
Cell: a = 10.265 Å
Cs ×8 at 0.9391 0.5609 0.4391; neighbours 12 O at 3.04–3.83 Å
Ba ×8 at 0.7104 0.7896 0.2104; neighbours 9 O at 2.73–3.00 Å
C ×12 at 0.5000 0.7500 0.9114; neighbours 3 O at 1.28 Å
O ×12 at 0.5000 0.2500 0.7149; neighbours 1 C at 1.30 Å, 2 Ba at 3.00 Å, 4 Cs at 3.07–3.62 Å
O ×24 at 0.7703 0.9730 0.3931; neighbours 1 C at 1.28 Å, 2 Ba at 2.73 Å, 2 Cs at 3.04–3.83 Å
Volume 270.4 Å³ per formula unit, formation energy −861 kcal/mol
Same arrangement of atoms: Cs2Sr2C3O9, Rb2Sr2C3O9